# Relaxed crystal structures (computed, from a machine-learned potential, ±1.5 kcal/mol per atom)

Na2Zn4SiGe4S11O48
Space group P1 (No. 1), 210 atoms in the conventional cell
Cell: a = 8.153 Å, b = 14.099 Å, c = 21.860 Å, α = 90.46 °, β = 90.01 °, γ = 90.00 °
Na: neighbours 6 to 7 O at 2.22–3.02 Å
Zn: neighbours 6 O at 1.88–2.33 Å
Si: neighbours 4 O at 1.57–1.68 Å
Ge: neighbours 6 O at 1.71–2.01 Å
S: neighbours 4 O at 1.42–1.54 Å
O: neighbours 0 to 1 S at 1.42–1.54 Å, 0 to 1 Zn at 1.88–2.33 Å, 0 to 1 Ge at 1.71–2.01 Å, 0 to 1 Si at 1.57–1.68 Å, 0 to 1 Na at 2.22–3.02 Å
Volume 837.5 Å³ per formula unit, formation energy −2762 kcal/mol

---

PaTc2Sn
Space group Fm-3m (No. 225), 16 atoms in the conventional cell
Cell: a = 6.650 Å
Pa ×4; neighbours 8 Tc at 2.88 Å, 6 Sn at 3.33 Å, 12 Pa at 4.70 Å
Tc ×8; neighbours 4 Sn at 2.88 Å, 4 Pa at 2.88 Å, 6 Tc at 3.33 Å
Sn ×4; neighbours 8 Tc at 2.88 Å, 6 Pa at 3.33 Å
Volume 73.5 Å³ per formula unit, formation energy −29 kcal/mol

---

CaCO3
Space group Pc (No. 7), 20 atoms in the conventional cell
Cell: a = 3.238 Å, b = 6.426 Å, c = 14.504 Å, β = 102.73 °
Ca ×2; neighbours 8 O at 2.39–2.42 Å
Ca ×2; neighbours 8 O at 2.39–2.42 Å
C ×2; neighbours 1 O at 1.13 Å
C ×2; neighbours 1 O at 1.13 Å
O ×2; neighbours 1 O at 1.53 Å, 4 Ca at 2.39 Å
O ×2; neighbours 1 C at 1.13 Å
O ×2; neighbours 1 C at 1.13 Å
O ×2; neighbours 1 O at 1.53 Å, 4 Ca at 2.41 Å
O ×2; neighbours 1 O at 1.53 Å, 4 Ca at 2.41–2.42 Å
O ×2; neighbours 1 O at 1.53 Å, 4 Ca at 2.39 Å
Volume 73.6 Å³ per formula unit, formation energy −174 kcal/mol

---

KPSe3
Space group P3_121 (No. 152), 30 atoms in the conventional cell
Cell: a = 7.209 Å, c = 18.756 Å
K ×6; neighbours 10 Se at 3.30–4.09 Å
P ×6; neighbours 3 Se at 2.13–2.33 Å, 1 P at 2.24 Å
Se ×6; neighbours 1 P at 2.13 Å, 3 K at 3.30–3.91 Å
Se ×6; neighbours 1 P at 2.33 Å, 1 Se at 2.34 Å, 3 K at 3.42–4.09 Å
Se ×6; neighbours 1 P at 2.14 Å, 4 K at 3.31–3.86 Å
Volume 140.7 Å³ per formula unit, formation energy −71 kcal/mol

---

Cu2Dy2O5
Space group Pna2_1 (No. 33), 36 atoms in the conventional cell
Cell: a = 10.798 Å, b = 3.501 Å, c = 12.431 Å
Dy ×4; neighbours 6 O at 2.22–2.30 Å
Dy ×4; neighbours 6 O at 2.22–2.30 Å
Cu ×4; neighbours 4 O at 1.93–1.99 Å
Cu ×4; neighbours 4 O at 1.93–2.00 Å
O ×4; neighbours 2 Cu at 1.93–2.00 Å, 2 Dy at 2.28–2.30 Å
O ×4; neighbours 2 Cu at 1.97 Å, 2 Dy at 2.26 Å
O ×4; neighbours 2 Cu at 1.93–1.99 Å, 2 Dy at 2.29 Å
O ×4; neighbours 1 Cu at 1.97 Å, 3 Dy at 2.22–2.29 Å
O ×4; neighbours 1 Cu at 1.97 Å, 3 Dy at 2.22–2.30 Å
Volume 117.5 Å³ per formula unit, formation energy −523 kcal/mol

---

Na5LiCo2C2P2O14
Space group Pm (No. 6), 26 atoms in the conventional cell
Cell: a = 5.078 Å, b = 6.610 Å, c = 8.725 Å, β = 92.09 °
Na ×1; neighbours 6 O at 2.23–2.70 Å
Na ×2; neighbours 7 O at 2.29–2.80 Å
Na ×2; neighbours 7 O at 2.27–2.89 Å
Li ×1; neighbours 4 O at 1.98–2.16 Å
Co ×1; neighbours 6 O at 2.04–2.20 Å
Co ×1; neighbours 5 O at 2.03–2.10 Å
P ×1; neighbours 4 O at 1.53 Å
P ×1; neighbours 4 O at 1.52–1.55 Å
C ×1; neighbours 3 O at 1.28 Å
C ×1; neighbours 3 O at 1.28 Å
O ×1; neighbours 1 C at 1.28 Å, 1 Li at 1.98 Å, 2 Na at 2.32 Å
O ×1; neighbours 1 C at 1.29 Å, 1 Co at 2.14 Å, 3 Na at 2.23–2.65 Å
O ×1; neighbours 1 C at 1.29 Å, 1 Co at 2.20 Å, 3 Na at 2.33–2.57 Å
O ×1; neighbours 1 P at 1.52 Å, 1 Co at 2.05 Å, 2 Na at 2.29 Å
O ×1; neighbours 1 P at 1.54 Å, 1 Co at 2.03 Å, 2 Na at 2.40 Å
O ×1; neighbours 1 P at 1.55 Å, 1 Co at 2.04 Å, 2 Na at 2.40 Å
O ×1; neighbours 1 P at 1.53 Å, 1 Co at 2.03 Å, 2 Na at 2.30 Å
O ×1; neighbours 1 C at 1.29 Å, 1 Co at 2.05 Å, 2 Na at 2.35 Å
O ×1; neighbours 1 C at 1.29 Å, 1 Li at 2.04 Å, 2 Na at 2.89 Å
O ×1; neighbours 1 C at 1.28 Å, 4 Na at 2.27–2.70 Å
O ×2; neighbours 1 P at 1.54 Å, 1 Co at 2.12 Å, 1 Li at 2.16 Å, 2 Na at 2.41–2.80 Å
O ×2; neighbours 1 P at 1.54 Å, 1 Co at 2.10 Å, 3 Na at 2.39–2.81 Å
Volume 292.7 Å³ per formula unit, formation energy −1291 kcal/mol

---

ZnFe3P3O13
Space group P-1 (No. 2), 40 atoms in the conventional cell
Cell: a = 6.254 Å, b = 7.554 Å, c = 9.764 Å, α = 100.66 °, β = 92.95 °, γ = 90.22 °
Zn ×2; neighbours 4 O at 1.98–2.22 Å
Fe ×2; neighbours 6 O at 1.87–2.26 Å
Fe ×2; neighbours 5 O at 1.86–2.12 Å
Fe ×1; neighbours 6 O at 1.97–2.11 Å
Fe ×1; neighbours 6 O at 1.97–2.07 Å
P ×2; neighbours 4 O at 1.51–1.57 Å
P ×2; neighbours 4 O at 1.50–1.56 Å
P ×2; neighbours 4 O at 1.52–1.55 Å
O ×2; neighbours 1 P at 1.55 Å, 2 Fe at 1.93–2.08 Å
O ×2; neighbours 1 P at 1.57 Å, 1 Zn at 2.04 Å, 1 Fe at 2.12 Å
O ×2; neighbours 1 P at 1.50 Å, 1 Fe at 1.86 Å
O ×2; neighbours 1 P at 1.55 Å, 1 Fe at 2.04 Å, 1 Zn at 2.22 Å
O ×2; neighbours 1 P at 1.52 Å, 1 Fe at 1.93 Å
O ×2; neighbours 3 Fe at 1.87–1.97 Å
O ×2; neighbours 1 P at 1.52 Å, 1 Fe at 2.04 Å
O ×2; neighbours 1 P at 1.54 Å, 1 Fe at 1.86 Å
O ×2; neighbours 1 P at 1.53 Å, 1 Fe at 1.96 Å
O ×2; neighbours 1 P at 1.53 Å, 1 Fe at 1.97 Å, 1 Zn at 2.17 Å
O ×2; neighbours 1 P at 1.53 Å, 1 Zn at 1.98 Å, 1 Fe at 2.26 Å
O ×2; neighbours 1 P at 1.51 Å, 1 Fe at 1.91 Å
O ×2; neighbours 1 P at 1.56 Å, 2 Fe at 2.07–2.11 Å
Volume 226.4 Å³ per formula unit, formation energy −1000 kcal/mol

---

La3OsI3
Space group I4_132 (No. 214), 56 atoms in the conventional cell
Cell: a = 12.478 Å
La ×24; neighbours 4 I at 3.30–3.39 Å
Os ×8
I ×24; neighbours 4 La at 3.30–3.39 Å
Volume 242.9 Å³ per formula unit, formation energy −177 kcal/mol